## Mixtures of solids and their lowest-energy products at 0 K (calculated, machine-learned potential)

GeBr2 + Ca = Ge + CaBr2   -5.23 ± 0.08 eV
14 ZnO + 14 Ba = 11 BaO + BaZn13 + Ba2ZnO3   -29.95 ± 0.8 eV

ReS2 + Gd2S3: no products of lower energy found
3 MgF2 + 5 Lu → 2 LuF3 + 3 MgLu   −23 ± 30 kJ/mol
HgI2 + NdI3: no products of lower energy found
Tm2S3 + SiS2: no products of lower energy found

SiBr4 + ZrBr4: no products of lower energy found

CeF3 + GeF4: no products of lower energy found

BeF2 + Al: no products of lower energy found

AsCl3 + ReCl4: no products of lower energy found

CrCl3 + NdCl3: no products of lower energy found

RhCl3 + 3 Tl -> Rh + 3 TlCl
Formation energies (kJ/mol): RhCl3 -309.2; Tl 0.0; Rh 0.0; TlCl -202.5.
ΔE = 1×(0.0) + 3×(-202.5) − 1×(-309.2) − 3×(0.0) ≈ -298 ± 13 kJ/mol

CaO + Tm: no products of lower energy found

PtS2 + CuS: no products of lower energy found

CrI3 + Pt: no products of lower energy found

OsCl4 + AlCl3: no products of lower energy found

3 In2Se3 + Ag -> InSe + AgIn5Se8
Formation energies (eV): In2Se3 -3.296; Ag 0.000; InSe -1.264; AgIn5Se8 -8.767.
ΔE = 1×(-1.264) + 1×(-8.767) − 3×(-3.296) − 1×(0.000) ≈ -0.14 ± 0.6 eV

4 GeBr2 + 2 Sn -> 3 Ge + GeBr4 + 2 SnBr2
Formation energies (eV): GeBr2 -1.73; Sn 0.00; Ge 0.00; GeBr4 -3.58; SnBr2 -2.51.
ΔE = 3×(0.00) + 1×(-3.58) + 2×(-2.51) − 4×(-1.73) − 2×(0.00) = -1.68 ± 0.3 eV

Sm2O3 + Rh2O3 -> 2 SmRhO3
Formation energies (eV): Sm2O3 -18.84; Rh2O3 -4.28; SmRhO3 -12.05.
ΔE = 2×(-12.05) − 1×(-18.84) − 1×(-4.28) = -0.98 ± 0.17 eV

CrF3 + TiF4: no products of lower energy found

PbSe + NiSe: no products of lower energy found

Ho2Te3 + La2Te3: no products of lower energy found

SrF2 + In: no products of lower energy found

LiBr + PmBr3: no products of lower energy found